## Relaxed crystal structure (calculated, ±0.7 kcal/mol per atom)

Cs2Ce10Os2I17
Space group C2/m (No. 12), 62 atoms in the conventional cell
Cell: a = 13.645 Å, b = 18.439 Å, c = 9.993 Å, β = 95.95 °
Cs ×4 at 0.0000 0.1748 0.0000
Ce ×4 at 0.6673 0.5000 0.4438
Ce ×4 at 0.2090 0.5000 0.1771
Ce ×8 at 0.8591 0.3532 0.5715
Ce ×4 at 0.9302 0.5000 0.3018
Os ×4 at 0.1367 0.5000 0.4316
I ×8 at 0.8610 0.1703 0.5789
I ×8 at 0.2165 0.6705 0.1383
I ×8 at 0.9243 0.3245 0.2714
I ×4 at 0.2954 0.5000 0.8724
I ×4 at 0.4391 0.5000 0.2792
I ×2 at 0.0000 0.5000 0.0000
Volume 1250.4 Å³ per formula unit, formation energy -1024 kcal/mol